Crystal structures of Sr2CuO3 (calculated, ±7 meV/atom)

A) Immm, 85.8 Å³ per formula unit, energy above the lowest 0 meV/atom; a = 3.481 Å, b = 3.903 Å, c = 12.633 Å
   Sr (0.500, 0.500, 0.148): 7 O at 2.50–2.62 Å
   Cu (0.500, 0.500, 0.500): 4 O at 1.95 Å
   O (0.000, 0.500, 0.000): 2 Cu at 1.95 Å, 4 Sr at 2.55 Å
   O (0.500, 0.500, 0.345): 1 Cu at 1.95 Å, 5 Sr at 2.50–2.62 Å

B) Cmcm, 98.2 Å³ per formula unit, energy above the lowest 317 meV/atom; a = 5.416 Å, b = 13.134 Å, c = 5.523 Å
   Sr (0.500, 0.636, 0.250): 6 O at 2.44–2.85 Å
   Sr (0.000, 0.613, 0.750): 7 O at 2.39–2.82 Å
   Cu (0.500, 0.764, 0.750): 5 O at 1.94–2.19 Å
   O (0.750, 0.750, 0.000): 2 Cu at 1.94 Å, 4 Sr at 2.44–2.64 Å
   O (0.500, 0.931, 0.750): 1 Cu at 2.19 Å, 5 Sr at 2.39–2.85 Å

Crystal structures of Sr2CuS2Cl2 (±1.1 kcal/mol)

A) I4/mmm, 160.7 Å³ per formula unit, relative energy 35.8 kcal/mol; a = 4.641 Å, c = 14.924 Å
   Sr (0.000, 0.000, 0.647): 5 S at 2.87–3.29 Å, 4 Cl at 3.19 Å
   Cu (0.000, 0.000, 0.000): 4 Cl at 2.32 Å, 2 S at 2.40 Å
   S (0.000, 0.000, 0.839): 1 Cu at 2.40 Å, 5 Sr at 2.87–3.29 Å
   Cl (0.000, 0.500, 0.000): 2 Cu at 2.32 Å, 4 Sr at 3.19 Å
B) I4/mmm, 163.1 Å³ per formula unit, relative energy 0.0 kcal/mol; a = 4.559 Å, c = 15.692 Å
   Sr (0.500, 0.500, 0.875): 5 Cl at 2.92–3.37 Å, 4 S at 3.01 Å
   Cu (0.500, 0.500, 0.500): 4 S at 2.28 Å
   S (0.000, 0.500, 0.000): 2 Cu at 2.28 Å, 4 Sr at 3.01 Å
   Cl (0.500, 0.500, 0.689): 5 Sr at 2.92–3.37 Å

Crystal structures of Sr2DyBiO6 (±6 kJ/mol)

a) P2_1/c, 146.3 Å³ per formula unit, energy above the lowest 0.0 kJ/mol; a = 5.864 Å, b = 5.980 Å, c = 10.186 Å, β = 125.0 °
   Sr (0.261, 0.543, 0.750): 8 O at 2.50–2.96 Å
   Dy (0.000, 0.000, 0.500): 6 O at 2.23 Å
   Bi (0.500, 0.000, 0.000): 6 O at 2.09 Å
   O (0.169, 0.969, 0.759): 1 Bi at 2.09 Å, 1 Dy at 2.24 Å, 2 Sr at 2.50–2.61 Å
   O (0.646, 0.285, 0.951): 1 Bi at 2.09 Å, 1 Dy at 2.24 Å, 3 Sr at 2.52–2.96 Å
   O (0.738, 0.801, 0.953): 1 Bi at 2.09 Å, 1 Dy at 2.23 Å, 3 Sr at 2.53–2.96 Å
b) Fm-3m, 151.2 Å³ per formula unit, energy above the lowest 92.2 kJ/mol; a = 8.458 Å
   Sr (0.750, 0.250, 0.250): 12 O at 2.99 Å
   Dy (0.500, 0.500, 0.000): 6 O at 2.18 Å
   Bi (0.000, 0.500, 0.000): 6 O at 2.05 Å
   O (0.742, 0.000, 0.000): 1 Bi at 2.05 Å, 1 Dy at 2.18 Å, 4 Sr at 2.99 Å
c) Pn-3, 148.1 Å³ per formula unit, energy above the lowest 30.9 kJ/mol; a = 8.399 Å; origin choice 2
   Sr (0.250, 0.250, 0.250): 12 O at 2.96 Å
   Sr (0.750, 0.750, 0.250): 8 O at 2.52–3.05 Å
   Dy (0.000, 0.000, 0.000): 6 O at 2.22 Å
   Bi (0.500, 0.500, 0.500): 6 O at 2.08 Å
   O (0.966, 0.041, 0.259): 1 Bi at 2.08 Å, 1 Dy at 2.22 Å, 3 Sr at 2.52–3.05 Å

Crystal structures of Sr2EuSbO6 (±7 meV/atom)

1) Pn-3, 143.3 Å³ per formula unit, energy above the lowest 0 meV/atom; a = 8.307 Å; origin choice 2
   Sr (0.250, 0.250, 0.250): 12 O at 2.94 Å
   Sr (0.750, 0.750, 0.250): 12 O at 2.54–3.34 Å
   Eu (0.500, 0.500, 0.500): 6 O at 2.25 Å
   Sb (0.000, 0.000, 0.000): 6 O at 1.98 Å
   O (0.969, 0.037, 0.233): 1 Sb at 1.98 Å, 1 Eu at 2.25 Å, 4 Sr at 2.54–3.34 Å
2) Fm-3m, 145.7 Å³ per formula unit, energy above the lowest 43 meV/atom; a = 8.352 Å
   Sr (0.750, 0.750, 0.750): 12 O at 2.96 Å
   Eu (0.500, 0.000, 0.000): 6 O at 2.22 Å
   Sb (0.000, 0.500, 0.500): 6 O at 1.96 Å
   O (0.766, 0.000, 0.000): 1 Sb at 1.96 Å, 1 Eu at 2.22 Å, 4 Sr at 2.96 Å

Crystal structures of Sr2FeHfO6 (±6 kJ/mol)

A) I4/m, 123.9 Å³ per formula unit, relative energy 0.0 kJ/mol
   Sr: 12 O at 2.63–3.07 Å
   Hf: 6 O at 2.04–2.06 Å
   Fe: 6 O at 1.85–2.12 Å
   O: 1 Fe at 1.85–2.12 Å, 1 Hf at 2.04–2.06 Å, 4 Sr at 2.63–3.07 Å

B) P-1, 124.2 Å³ per formula unit, relative energy 1.3 kJ/mol
   Sr: 12 O at 2.55–3.12 Å
   Hf: 6 O at 1.99–2.11 Å
   Fe: 6 O at 1.85–2.09 Å
   O: 1 Hf at 1.99–2.11 Å, 1 Fe at 1.85–2.09 Å, 4 Sr at 2.55–3.12 Å

Crystal structures of Sr2FeNbO6 (±1.5 kcal/mol)

a) P4/mmm, 124.3 Å³ per formula unit, energy above the lowest 4.5 kcal/mol; a = 5.597 Å, c = 3.968 Å
   Sr (0.000, 0.500, 0.500): 12 O at 2.80 Å
   Nb (0.000, 0.000, 0.000): 6 O at 1.94–1.98 Å
   Fe (0.500, 0.500, 0.000): 6 O at 1.98–2.01 Å
   O (0.500, 0.500, 0.500): 2 Fe at 1.98 Å, 4 Sr at 2.80 Å
   O (0.000, 0.000, 0.500): 2 Nb at 1.98 Å, 4 Sr at 2.80 Å
   O (0.754, 0.246, 0.000): 1 Nb at 1.94 Å, 1 Fe at 2.01 Å, 4 Sr at 2.80 Å

b) Fm-3m, 123.8 Å³ per formula unit, energy above the lowest 0.0 kcal/mol; a = 7.911 Å
   Sr (0.750, 0.250, 0.250): 12 O at 2.80 Å
   Nb (0.500, 0.000, 0.500): 6 O at 1.97 Å
   Fe (0.500, 0.500, 0.500): 6 O at 1.99 Å
   O (0.251, 0.000, 0.500): 1 Nb at 1.97 Å, 1 Fe at 1.99 Å, 4 Sr at 2.80 Å